Crystal structures (computed, from a machine-learned potential, ±0.05 eV/atom)

LiMg6B
Space group Amm2 (No. 38), 16 atoms in the conventional cell
Cell: a = 3.929 Å, b = 8.631 Å, c = 9.391 Å
Li ×2 at 0.5000 0.5000 0.3982
Mg ×4 at 0.5000 0.7487 0.1426
Mg ×4 at 0.0000 0.6696 0.8807
Mg ×2 at 0.0000 0.5000 0.1874
Mg ×2 at 0.0000 0.5000 0.6085
B ×2 at 0.5000 0.5000 0.7586
Volume 159.2 Å³ per formula unit, formation energy 0.212 eV/atom

---

LiMg14BO15
Space group P1 (No. 1), 31 atoms in the conventional cell
Cell: a = 4.173 Å, b = 8.402 Å, c = 8.451 Å, α = 89.67 °, β = 89.58 °, γ = 89.74 °
Li ×1 at 0.0012 0.9983 0.9936
Mg ×1 at 0.9997 0.9823 0.5047
Mg ×1 at 0.9998 0.5027 0.9915
Mg ×1 at 0.5022 0.0026 0.7582
Mg ×1 at 0.5010 0.0002 0.2457
Mg ×1 at 0.5080 0.5024 0.7516
Mg ×1 at 0.4831 0.5030 0.2445
Mg ×1 at 0.5019 0.7590 0.0020
Mg ×1 at 0.5040 0.7489 0.5026
Mg ×1 at 0.5014 0.2449 0.9997
Mg ×1 at 0.4843 0.2458 0.5033
Mg ×1 at 0.0057 0.7482 0.7556
Mg ×1 at 0.9996 0.7618 0.2494
Mg ×1 at 0.0010 0.2567 0.7603
Mg ×1 at 0.0028 0.2338 0.2343
B ×1 at 0.8917 0.4430 0.4389
O ×1 at 0.0018 0.7413 0.0086
O ×1 at 0.0009 0.2623 0.0035
O ×1 at 0.0001 0.2939 0.4913
O ×1 at 0.5062 0.7493 0.7513
O ×1 at 0.4992 0.7464 0.2533
O ×1 at 0.5008 0.2559 0.7461
O ×1 at 0.5004 0.2541 0.2539
O ×1 at 0.5013 0.0025 0.0024
O ×1 at 0.4996 0.0091 0.5010
O ×1 at 0.5000 0.5005 0.0090
O ×1 at 0.5940 0.4935 0.4906
O ×1 at 0.0021 0.0098 0.7417
O ×1 at 0.0007 0.0030 0.2638
O ×1 at 0.0094 0.5020 0.7601
O ×1 at 0.9960 0.4930 0.2874
Volume 296.3 Å³ per formula unit, formation energy -2.843 eV/atom

---

LiMg14BO16
Space group Cm (No. 8), 64 atoms in the conventional cell
Cell: a = 11.934 Å, b = 11.875 Å, c = 4.154 Å, β = 90.52 °
Li ×2 at 0.9939 0.0000 0.9989
Mg ×4 at 0.7473 0.2429 0.0000
Mg ×4 at 0.3804 0.6216 0.4981
Mg ×4 at 0.6223 0.3773 0.4989
Mg ×4 at 0.6265 0.8758 0.4921
Mg ×4 at 0.3742 0.1294 0.5171
Mg ×4 at 0.5086 0.7475 0.9996
Mg ×2 at 0.2333 0.0000 0.9975
Mg ×2 at 0.7473 0.0000 0.9946
B ×2 at 0.4395 0.0000 0.1126
O ×4 at 0.1336 0.1303 0.9993
O ×4 at 0.3911 0.8992 0.0034
O ×4 at 0.3755 0.3658 0.9982
O ×4 at 0.6298 0.1284 0.9903
O ×4 at 0.5009 0.7544 0.4998
O ×2 at 0.2540 0.0000 0.4999
O ×2 at 0.7493 0.0000 0.4948
O ×2 at 0.0024 0.0000 0.4988
O ×4 at 0.2549 0.7539 0.4998
O ×2 at 0.4916 0.0000 0.4094
Volume 294.3 Å³ per formula unit, formation energy -2.987 eV/atom

---

LiMg14BO15
Space group Pm (No. 6), 31 atoms in the conventional cell
Cell: a = 4.209 Å, b = 8.251 Å, c = 8.440 Å, β = 90.50 °
Li ×1 at 0.9998 0.0000 0.0102
Mg ×1 at 0.0047 0.5000 0.0028
Mg ×1 at 0.0005 0.0000 0.5069
Mg ×2 at 0.5001 0.2430 0.0004
Mg ×2 at 0.5035 0.2613 0.4994
Mg ×1 at 0.4982 0.0000 0.7536
Mg ×1 at 0.4960 0.5000 0.7554
Mg ×1 at 0.5005 0.0000 0.2462
Mg ×1 at 0.5171 0.5000 0.2447
Mg ×2 at 0.9974 0.2640 0.7555
Mg ×2 at 0.0009 0.2448 0.2435
B ×1 at 0.0834 0.5000 0.4464
O ×1 at 0.9967 0.5000 0.7718
O ×1 at 0.0006 0.0000 0.2716
O ×1 at 0.0149 0.5000 0.2650
O ×2 at 0.4972 0.2528 0.7453
O ×2 at 0.5012 0.2500 0.2527
O ×1 at 0.4998 0.0000 0.9982
O ×1 at 0.5041 0.5000 0.0079
O ×1 at 0.5007 0.0000 0.4993
O ×1 at 0.4200 0.5000 0.4833
O ×2 at 0.0003 0.2534 0.0046
O ×2 at 0.9809 0.3238 0.4922
Volume 293.1 Å³ per formula unit, formation energy -2.825 eV/atom

---

LiMg14BO15
Space group Pm (No. 6), 31 atoms in the conventional cell
Cell: a = 4.199 Å, b = 8.170 Å, c = 8.430 Å, β = 90.46 °
Li ×1 at 0.0011 0.0000 0.0033
Mg ×1 at 0.0006 0.0000 0.5002
Mg ×1 at 0.0035 0.5000 0.5006
Mg ×2 at 0.5035 0.2543 0.0007
Mg ×2 at 0.5007 0.2485 0.5019
Mg ×1 at 0.5024 0.0000 0.7588
Mg ×1 at 0.5162 0.5000 0.7518
Mg ×1 at 0.4982 0.0000 0.2434
Mg ×1 at 0.4959 0.5000 0.2502
Mg ×2 at 0.0026 0.2473 0.7538
Mg ×2 at 0.9977 0.2578 0.2490
B ×1 at 0.0860 0.5000 0.9498
O ×1 at 0.0022 0.0000 0.7554
O ×1 at 0.9986 0.0000 0.2487
O ×1 at 0.9961 0.5000 0.2719
O ×2 at 0.5030 0.2517 0.7542
O ×2 at 0.4975 0.2522 0.2467
O ×1 at 0.5000 0.0000 0.0009
O ×1 at 0.4211 0.5000 0.9898
O ×1 at 0.5006 0.0000 0.5012
O ×1 at 0.5031 0.5000 0.5098
O ×2 at 0.9814 0.3221 0.9937
O ×2 at 0.0008 0.2501 0.5069
Volume 289.2 Å³ per formula unit, formation energy -2.850 eV/atom

---

LiMg6BO8
Space group Cm (No. 8), 32 atoms in the conventional cell
Cell: a = 5.866 Å, b = 5.870 Å, c = 8.481 Å, β = 91.47 °
Li ×2 at 0.0128 0.0000 0.0032
Mg ×2 at 0.9972 0.0000 0.5008
Mg ×2 at 0.4979 0.0000 0.4884
Mg ×4 at 0.2587 0.2411 0.7544
Mg ×4 at 0.7393 0.7526 0.2383
B ×2 at 0.6182 0.0000 0.9461
O ×2 at 0.0027 0.0000 0.7521
O ×2 at 0.9922 0.0000 0.2539
O ×2 at 0.5071 0.0000 0.7907
O ×2 at 0.4850 0.0000 0.2596
O ×4 at 0.6971 0.7946 0.9953
O ×4 at 0.7483 0.7493 0.5145
Volume 146.0 Å³ per formula unit, formation energy -2.933 eV/atom